Crystal structures (computed, ±0.07 eV/atom)

MgPaTc2
Space group Fm-3m (No. 225), 16 atoms in the conventional cell
Cell: a = 6.532 Å
Mg ×4 at 0.0000 0.0000 0.0000; neighbours 8 Tc at 2.83 Å, 6 Pa at 3.27 Å
Pa ×4 at 0.5000 0.5000 0.5000; neighbours 8 Tc at 2.83 Å, 6 Mg at 3.27 Å, 12 Pa at 4.62 Å
Tc ×8 at 0.7500 0.2500 0.7500; neighbours 4 Mg at 2.83 Å, 4 Pa at 2.83 Å, 6 Tc at 3.27 Å
Volume 69.7 Å³ per formula unit, formation energy -0.063 eV/atom

Na5LaTa3Si5PO24
Space group P1 (No. 1), 117 atoms in the conventional cell
Cell: a = 8.970 Å, b = 8.984 Å, c = 22.154 Å, α = 89.71 °, β = 89.98 °, γ = 60.13 °
Na: neighbours 6 to 8 O at 2.21–3.01 Å
La: neighbours 6 to 8 O at 2.25–3.38 Å
Ta: neighbours 6 O at 1.88–2.11 Å
Si: neighbours 4 O at 1.56–1.69 Å
P: neighbours 4 O at 1.50–1.57 Å
O: neighbours 0 to 1 Si at 1.56–1.69 Å, 0 to 1 La at 2.25–3.38 Å, 0 to 3 Na at 2.21–3.01 Å, 0 to 1 P at 1.50–1.57 Å, 0 to 1 Ta at 1.88–2.11 Å
Volume 516.0 Å³ per formula unit, formation energy -2.956 eV/atom

ZnBi2TiO6
Space group Cm (No. 8), 20 atoms in the conventional cell
Cell: a = 5.399 Å, b = 5.354 Å, c = 9.451 Å, β = 91.06 °
Ti ×2 at 0.0018 0.5000 0.7852; neighbours 6 O at 1.69–2.66 Å
Zn ×2 at 0.9975 0.5000 0.2715; neighbours 5 O at 1.96–2.05 Å
Bi ×2 at 0.5009 0.5000 0.4728; neighbours 4 O at 2.22 Å
Bi ×2 at 0.5784 0.5000 0.0050; neighbours 7 O at 2.13–2.81 Å
O ×2 at 0.0024 0.5000 0.6060; neighbours 1 Ti at 1.69 Å
O ×4 at 0.2462 0.7504 0.3506; neighbours 2 Zn at 2.03–2.05 Å, 2 Bi at 2.22 Å
O ×4 at 0.2335 0.2402 0.8420; neighbours 2 Ti at 1.94–2.02 Å, 2 Bi at 2.19–2.77 Å
O ×2 at 0.9599 0.5000 0.0650; neighbours 1 Zn at 1.96 Å, 3 Bi at 2.13–2.81 Å, 1 Ti at 2.66 Å
Volume 136.6 Å³ per formula unit, formation energy -1.934 eV/atom